Relaxed crystal structures (computed, from a machine-learned potential, ±0.05 eV/atom)

### ThSe2
Space group Pnma (No. 62), 12 atoms in the conventional cell
Cell: a = 7.571 Å, b = 4.375 Å, c = 9.040 Å
Th ×4 at 0.2541 0.7500 0.8758; neighbours 9 Se at 2.90–3.33 Å
Se ×4 at 0.0310 0.7500 0.1640; neighbours 5 Th at 3.09–3.33 Å
Se ×4 at 0.3596 0.2500 0.0697; neighbours 4 Th at 2.90–2.97 Å
Volume 74.8 Å³ per formula unit, formation energy -2.022 eV/atom

### HfMnTl
Space group F-43m (No. 216), 12 atoms in the conventional cell
Cell: a = 6.668 Å
Hf ×4 at 0.2500 0.7500 0.2500; neighbours 4 Tl at 2.89 Å, 4 Mn at 2.89 Å
Mn ×4 at 0.5000 0.5000 0.5000; neighbours 4 Hf at 2.89 Å, 6 Tl at 3.33 Å
Tl ×4 at 0.0000 0.0000 0.0000; neighbours 4 Hf at 2.89 Å, 6 Mn at 3.33 Å
Volume 74.1 Å³ per formula unit, formation energy 0.725 eV/atom
Same arrangement of atoms: MgAgSb, VPtSn, ZrMoAg, FeZnBi

### CsMo3Te3
Space group P6_3/m (No. 176), 14 atoms in the conventional cell
Cell: a = 10.034 Å, c = 4.576 Å
Cs ×2 at 0.3333 0.6667 0.2500; neighbours 9 Te at 3.78–3.82 Å, 3 Mo at 4.41 Å, 2 Cs at 4.58 Å
Te ×6 at 0.3453 0.0492 0.2500; neighbours 4 Mo at 2.81–2.86 Å, 3 Cs at 3.78–3.82 Å
Mo ×6 at 0.0232 0.8601 0.2500; neighbours 8 Mo at 2.66–3.83 Å, 4 Te at 2.81–2.86 Å, 1 Cs at 4.41 Å
Volume 199.5 Å³ per formula unit, formation energy -0.586 eV/atom
Same arrangement of atoms: RbMo3Te3

### K4UC3O11
Space group C2/c (No. 15), 76 atoms in the conventional cell
Cell: a = 10.145 Å, b = 9.145 Å, c = 12.138 Å, β = 95.19 °
K ×8 at 0.1020 0.3185 0.0442; neighbours 9 O at 2.65–3.06 Å
K ×8 at 0.6840 0.3458 0.8464; neighbours 9 O at 2.72–3.24 Å
U ×4 at 0.0000 0.1951 0.7500; neighbours 8 O at 1.81–2.43 Å
C ×4 at 0.0000 0.5083 0.7500; neighbours 3 O at 1.25–1.30 Å
C ×8 at 0.6261 0.5374 0.5844; neighbours 3 O at 1.24–1.31 Å
O ×8 at 0.1653 0.1974 0.8198; neighbours 1 U at 1.81 Å, 4 K at 2.76–3.24 Å
O ×8 at 0.0419 0.5689 0.1697; neighbours 1 C at 1.30 Å, 1 U at 2.42 Å, 3 K at 2.85–3.04 Å
O ×8 at 0.1036 0.8217 0.0771; neighbours 1 C at 1.31 Å, 1 U at 2.43 Å, 3 K at 2.74–3.00 Å
O ×8 at 0.5645 0.5271 0.1607; neighbours 1 C at 1.30 Å, 1 U at 2.42 Å, 3 K at 2.72–3.06 Å
O ×4 at 0.0000 0.3548 0.2500; neighbours 1 C at 1.25 Å, 4 K at 2.80 Å
O ×8 at 0.7004 0.5280 0.0251; neighbours 1 C at 1.24 Å, 3 K at 2.65–2.85 Å
Volume 280.4 Å³ per formula unit, formation energy -2.275 eV/atom

### Pr2Au3Sn6
Space group I4mm (No. 107), 22 atoms in the conventional cell
Cell: a = 4.493 Å, c = 26.411 Å
Pr ×2 at 0.5000 0.5000 0.4934; neighbours 9 Sn at 3.25–3.86 Å, 4 Au at 3.28 Å, 4 Pr at 4.49 Å
Pr ×2 at 0.5000 0.5000 0.1860; neighbours 8 Sn at 3.40–3.65 Å, 8 Au at 3.45–3.50 Å, 4 Pr at 4.49 Å
Sn ×4 at 0.0000 0.5000 0.2951; neighbours 2 Au at 2.72 Å, 5 Sn at 2.86–3.18 Å, 2 Pr at 3.65 Å
Sn ×4 at 0.0000 0.5000 0.4032; neighbours 5 Sn at 2.86–3.18 Å, 2 Pr at 3.27 Å
Sn ×2 at 0.0000 0.0000 0.1396; neighbours 5 Au at 2.57–2.68 Å, 5 Pr at 3.40–3.86 Å
Sn ×2 at 0.5000 0.5000 0.0194; neighbours 4 Au at 2.82 Å, 4 Pr at 3.25 Å
Au ×4 at 0.0000 0.5000 0.0841; neighbours 4 Sn at 2.68–2.82 Å, 4 Au at 3.18 Å, 4 Pr at 3.28–3.50 Å
Au ×2 at 0.0000 0.0000 0.2371; neighbours 5 Sn at 2.57–2.72 Å, 4 Pr at 3.45 Å
Volume 266.5 Å³ per formula unit, formation energy -0.544 eV/atom

### Er2FeC4
Space group Ibam (No. 72), 28 atoms in the conventional cell
Cell: a = 7.464 Å, b = 9.377 Å, c = 4.983 Å
Er ×8 at 0.3449 0.3547 0.5000; neighbours 9 C at 2.35–2.88 Å, 4 Fe at 3.17–3.74 Å, 9 Er at 3.40–4.22 Å
Fe ×4 at 0.0000 0.5000 0.2500; neighbours 4 C at 1.92 Å, 2 Fe at 2.49 Å, 8 Er at 3.17–3.74 Å
C ×8 at 0.8307 0.5789 0.0000; neighbours 1 C at 1.37 Å, 2 Fe at 1.92 Å, 4 Er at 2.48–2.88 Å
C ×8 at 0.6585 0.6289 0.0000; neighbours 1 C at 1.37 Å, 5 Er at 2.35–2.57 Å
Volume 87.2 Å³ per formula unit, formation energy -0.376 eV/atom

### TeI4
Space group P-1 (No. 2), 5 atoms in the conventional cell
Cell: a = 4.171 Å, b = 6.410 Å, c = 7.745 Å, α = 97.05 °, β = 105.35 °, γ = 90.02 °
Te ×1 at 0.0000 0.0000 0.0000; neighbours 6 I at 2.90–2.99 Å
I ×2 at 0.1549 0.7749 0.3138; neighbours 1 Te at 2.90 Å
I ×2 at 0.5855 0.2928 0.1737; neighbours 2 Te at 2.99 Å
Volume 198.1 Å³ per formula unit, formation energy 0.007 eV/atom

### HoNi4B
Space group P6/mmm (No. 191), 12 atoms in the conventional cell
Cell: a = 4.945 Å, c = 6.928 Å
Ho ×1 at 0.0000 0.0000 0.5000; neighbours 18 Ni at 2.85–3.19 Å, 2 Ho at 3.46 Å
Ho ×1 at 0.0000 0.0000 0.0000; neighbours 6 B at 2.85 Å, 12 Ni at 2.86 Å, 2 Ho at 3.46 Å
Ni ×6 at 0.0000 0.5000 0.2087; neighbours 2 B at 2.03 Å, 7 Ni at 2.47–2.89 Å, 4 Ho at 2.86–3.19 Å
Ni ×2 at 0.3333 0.6667 0.5000; neighbours 9 Ni at 2.47–2.85 Å, 3 Ho at 2.85 Å
B ×2 at 0.3333 0.6667 0.0000; neighbours 6 Ni at 2.03 Å, 3 Ho at 2.85 Å
Volume 73.3 Å³ per formula unit, formation energy -0.474 eV/atom
Same arrangement of atoms: LaPt4B, NdPt4B, CaNi4B, HoCo4B